Relaxed crystal structures (computed, machine-learned potential, ±3 kJ/mol per atom)

### Mg2AlTi3S8
Space group R-3m (No. 166), 42 atoms in the conventional cell
Cell: a = 7.241 Å, c = 18.012 Å
Mg ×6 at 0.0000 0.0000 0.8751; neighbours 4 S at 2.40 Å
Ti ×9 at 0.8333 0.6667 0.6667; neighbours 6 S at 2.48 Å
Al ×3 at 0.6667 0.3333 0.8333; neighbours 6 S at 2.42 Å
S ×6 at 0.0000 0.0000 0.7413; neighbours 1 Mg at 2.41 Å, 3 Ti at 2.48 Å
S ×18 at 0.5154 0.0308 0.7496; neighbours 1 Mg at 2.40 Å, 1 Al at 2.42 Å, 2 Ti at 2.50 Å
Volume 272.6 Å³ per formula unit, formation energy -2035 kJ/mol

### MgAlVS4
Space group Imma (No. 74), 28 atoms in the conventional cell
Cell: a = 7.090 Å, b = 7.119 Å, c = 10.407 Å
Mg ×4 at 0.5000 0.2500 0.8770; neighbours 4 S at 2.40–2.41 Å
Al ×4 at 0.5000 0.5000 0.5000; neighbours 6 S at 2.40–2.43 Å
V ×4 at 0.7500 0.7500 0.7500; neighbours 6 S at 2.44–2.47 Å
S ×8 at 0.5000 0.9845 0.7329; neighbours 1 Mg at 2.41 Å, 1 Al at 2.43 Å, 2 V at 2.44 Å
S ×8 at 0.2273 0.7500 0.9868; neighbours 1 Mg at 2.40 Å, 2 Al at 2.40 Å, 1 V at 2.47 Å
Volume 131.3 Å³ per formula unit, formation energy -903 kJ/mol

### Mg2Al3VS8
Space group R-3m (No. 166), 42 atoms in the conventional cell
Cell: a = 7.159 Å, c = 17.668 Å
Mg ×6 at 0.3333 0.6667 0.7923; neighbours 4 S at 2.40 Å
Al ×9 at 0.3333 0.1667 0.6667; neighbours 6 S at 2.41 Å
V ×3 at 0.6667 0.3333 0.8333; neighbours 6 S at 2.45 Å
S ×18 at 0.9704 0.4852 0.7448; neighbours 1 Mg at 2.40 Å, 2 Al at 2.41 Å, 1 V at 2.45 Å
S ×6 at 0.0000 0.0000 0.7379; neighbours 1 Mg at 2.41 Å, 3 Al at 2.42 Å
Volume 261.5 Å³ per formula unit, formation energy -1882 kJ/mol

---

Relaxed crystal structures (±0.03 eV per atom)

### MgAlWS4
Space group Imm2 (No. 44), 28 atoms in the conventional cell
Cell: a = 6.810 Å, b = 7.244 Å, c = 10.578 Å
Mg ×2 at 0.5000 0.5000 0.3857
Mg ×2 at 0.0000 0.5000 0.1423
Al ×4 at 0.0000 0.7600 0.4912
W ×4 at 0.2993 0.0000 0.2515
S ×4 at 0.5000 0.7342 0.2232
S ×4 at 0.7554 0.0000 0.4827
S ×4 at 0.0000 0.7800 0.2672
S ×4 at 0.2773 0.0000 0.0203
Volume 130.5 Å³ per formula unit, formation energy -7.54 eV per formula unit

---

### Mg2Al3WS8
Space group R-3m (No. 166), 42 atoms in the conventional cell
Cell: a = 7.156 Å, c = 17.890 Å
Mg ×6 at 0.3333 0.6667 0.7934
Al ×9 at 0.3333 0.1667 0.6667
W ×3 at 0.0000 0.0000 0.5000
S ×18 at 0.9715 0.4857 0.7436
S ×6 at 0.0000 0.0000 0.7382
Volume 264.5 Å³ per formula unit, formation energy -17.26 eV per formula unit
Same arrangement of atoms: Mg2GaV3S8, Li2CuFe3O8, Mg2CoCr3S8, Li2CrTi3O8

---

### Mg2AlW3S8
Space group Cm (No. 8), 28 atoms in the conventional cell
Cell: a = 12.117 Å, b = 6.893 Å, c = 7.380 Å, β = 123.38 °
Mg ×2 at 0.6066 0.5000 0.3239
Mg ×2 at 0.3578 0.5000 0.5794
Al ×2 at 0.5182 0.0000 0.5548
W ×4 at 0.7637 0.3017 0.9984
W ×2 at 0.9713 0.5000 0.9942
S ×2 at 0.7427 0.5000 0.7220
S ×4 at 0.5146 0.7598 0.7769
S ×2 at 0.7511 0.0000 0.7781
S ×2 at 0.2800 0.0000 0.2783
S ×4 at 0.4936 0.7854 0.2673
S ×2 at 0.2281 0.5000 0.1838
Volume 257.4 Å³ per formula unit, formation energy -13.57 eV per formula unit